Relaxed crystal structures (computed, machine-learned potential, ±0.05 eV per atom)

FeCu2C12
Space group F-43m (No. 216), 60 atoms in the conventional cell
Cell: a = 9.998 Å
Fe ×4 at 0.0000 0.5000 0.5000; neighbours 6 C at 1.90 Å
Cu ×4 at 0.2500 0.2500 0.2500
Cu ×4 at 0.5000 0.5000 0.5000; neighbours 6 C at 1.87 Å
C ×24 at 0.1896 0.5000 0.5000; neighbours 1 C at 1.24 Å, 1 Fe at 1.90 Å
C ×24 at 0.3134 0.5000 0.5000; neighbours 1 C at 1.24 Å, 1 Cu at 1.87 Å
Volume 249.9 Å³ per formula unit, formation energy 30.92 eV per formula unit

---

Pb
Space group Im-3m (No. 229), 2 atoms in the conventional cell
Cell: a = 3.890 Å
Pb ×2 at 0.0000 0.0000 0.0000; neighbours 8 Pb at 3.37 Å
Volume 29.4 Å³ per formula unit, formation energy 0.02 eV per formula unit
Same arrangement of atoms: Tl, Na, Hg, Ca

---

Rb2MgFe2S4
Space group C2 (No. 5), 18 atoms in the conventional cell
Cell: a = 12.390 Å, b = 9.545 Å, c = 5.021 Å, β = 112.66 °
Rb ×4 at 0.7938 0.3361 0.2873; neighbours 6 S at 3.28–3.58 Å
Mg ×2 at 0.0000 0.8037 0.5000; neighbours 4 S at 2.51–2.53 Å
Fe ×4 at 0.9907 0.0553 0.7581; neighbours 4 S at 2.26–2.72 Å, 1 Fe at 2.35 Å
S ×4 at 0.6586 0.4890 0.6622; neighbours 2 Fe at 2.30–2.39 Å, 1 Mg at 2.53 Å, 3 Rb at 3.28–3.36 Å
S ×2 at 0.0000 0.7984 0.0000; neighbours 2 Mg at 2.51 Å, 2 Fe at 2.72 Å, 2 Rb at 3.38 Å
S ×2 at 0.0000 0.2579 0.0000; neighbours 2 Fe at 2.26 Å, 4 Rb at 3.46–3.58 Å
Volume 274.0 Å³ per formula unit, formation energy -7.93 eV per formula unit

---

NaNb2AsO8
Space group P2_1/c (No. 14), 48 atoms in the conventional cell
Cell: a = 4.885 Å, b = 8.445 Å, c = 15.055 Å, β = 99.56 °
Na ×4 at 0.5353 0.5199 0.6205; neighbours 7 O at 2.41–2.71 Å
Nb ×4 at 0.0424 0.2943 0.0184; neighbours 6 O at 1.73–2.48 Å
Nb ×4 at 0.4537 0.0696 0.3611; neighbours 6 O at 1.82–2.11 Å
As ×4 at 0.8944 0.2398 0.7356; neighbours 4 O at 1.67–1.69 Å
O ×4 at 0.2158 0.1249 0.9936; neighbours 1 Nb at 1.73 Å, 2 Na at 2.43–2.57 Å
O ×4 at 0.7709 0.0570 0.7468; neighbours 1 As at 1.68 Å, 1 Nb at 2.10 Å, 1 Na at 2.71 Å
O ×4 at 0.3198 0.8814 0.7398; neighbours 1 As at 1.67 Å, 1 Nb at 2.06 Å, 1 Na at 2.41 Å
O ×4 at 0.8253 0.5413 0.0625; neighbours 3 Nb at 1.94–2.48 Å
O ×4 at 0.3533 0.3885 0.1073; neighbours 2 Nb at 1.82–2.01 Å
O ×4 at 0.6868 0.2165 0.4339; neighbours 2 Nb at 1.90–1.98 Å, 1 Na at 2.55 Å
O ×4 at 0.7933 0.7428 0.7002; neighbours 1 As at 1.67 Å, 1 Nb at 2.11 Å, 1 Na at 2.46 Å
O ×4 at 0.9000 0.2856 0.6264; neighbours 1 As at 1.69 Å, 1 Nb at 1.99 Å, 1 Na at 2.65 Å
Volume 153.1 Å³ per formula unit, formation energy -29.03 eV per formula unit

---

LiCrO3
Space group Pm-3m (No. 221), 5 atoms in the conventional cell
Cell: a = 3.637 Å
Li ×1 at 0.0000 0.0000 0.0000
Cr ×1 at 0.5000 0.5000 0.5000; neighbours 6 O at 1.82 Å
O ×3 at 0.5000 0.5000 0.0000; neighbours 2 Cr at 1.82 Å
Volume 48.1 Å³ per formula unit, formation energy -8.50 eV per formula unit
Same arrangement of atoms: AgCoF3, AlAuO3, LiUO3

---

Mg6ZrBi
Space group Amm2 (No. 38), 16 atoms in the conventional cell
Cell: a = 5.075 Å, b = 6.545 Å, c = 10.976 Å
Mg ×4 at 0.5000 0.2372 0.0806; neighbours 8 Mg at 3.10–3.44 Å, 2 Zr at 3.11–3.28 Å, 2 Bi at 3.21 Å
Mg ×2 at 0.5000 0.5000 0.8370; neighbours 10 Mg at 3.13–3.21 Å, 2 Zr at 3.27 Å
Mg ×4 at 0.0000 0.2530 0.9163; neighbours 8 Mg at 3.12–3.31 Å, 2 Zr at 3.16 Å, 2 Bi at 3.19 Å
Mg ×2 at 0.0000 0.5000 0.6667; neighbours 10 Mg at 3.12–3.21 Å, 2 Bi at 3.27 Å
Zr ×2 at 0.5000 0.5000 0.3355; neighbours 10 Mg at 3.11–3.28 Å, 2 Bi at 3.14 Å
Bi ×2 at 0.0000 0.5000 0.1670; neighbours 2 Zr at 3.14 Å, 10 Mg at 3.19–3.27 Å
Volume 182.3 Å³ per formula unit, formation energy -0.19 eV per formula unit

* * *

Relaxed crystal structures (±5 kJ/mol per atom)

MgH8C3N2O6
Space group Pna2_1 (No. 33), 80 atoms in the conventional cell
Cell: a = 8.752 Å, b = 7.608 Å, c = 11.411 Å
Mg ×4 at 0.5341 1.0000 0.5107; neighbours 6 O at 2.07–2.09 Å
H ×4 at 0.5359 0.9177 0.7583; neighbours 1 C at 1.09 Å
H ×4 at 0.2736 0.2362 0.5692; neighbours 1 C at 1.09 Å
H ×4 at 0.3441 0.6744 0.5109; neighbours 1 C at 1.09 Å
H ×4 at 0.0842 0.9103 0.6766; neighbours 1 N at 1.03 Å
H ×4 at 0.0818 0.1283 0.7050; neighbours 1 N at 1.04 Å
H ×4 at 0.1556 0.9839 0.8039; neighbours 1 N at 1.04 Å
H ×4 at 0.9262 0.8908 0.8487; neighbours 1 N at 1.02 Å
H ×4 at 0.9091 0.1050 0.8385; neighbours 1 N at 1.02 Å
C ×4 at 0.5358 0.0614 0.7608; neighbours 1 H at 1.09 Å, 2 O at 1.25 Å
C ×4 at 0.3146 0.2891 0.4858; neighbours 1 H at 1.09 Å, 2 O at 1.25 Å
C ×4 at 0.2707 0.7712 0.5541; neighbours 1 H at 1.09 Å, 2 O at 1.25 Å
N ×4 at 0.9201 0.9924 0.7908; neighbours 2 H at 1.02 Å, 1 N at 1.44 Å
N ×4 at 0.0716 0.0040 0.7414; neighbours 3 H at 1.03 Å, 1 N at 1.44 Å
O ×4 at 0.5607 0.1417 0.6660; neighbours 1 C at 1.26 Å, 1 Mg at 2.09 Å
O ×4 at 0.5108 0.1355 0.8569; neighbours 1 C at 1.25 Å, 1 Mg at 2.07 Å
O ×4 at 0.4331 0.2238 0.4423; neighbours 1 C at 1.25 Å, 1 Mg at 2.07 Å
O ×4 at 0.2391 0.4124 0.4399; neighbours 1 C at 1.26 Å, 1 Mg at 2.08 Å
O ×4 at 0.3262 0.9181 0.5787; neighbours 1 C at 1.25 Å, 1 Mg at 2.07 Å
O ×4 at 0.1343 0.7274 0.5753; neighbours 1 C at 1.26 Å, 1 Mg at 2.07 Å
Volume 190.0 Å³ per formula unit, formation energy -1884 kJ/mol

C
Space group C2/m (No. 12), 4 atoms in the conventional cell
Cell: a = 4.254 Å, b = 2.456 Å, c = 3.618 Å, β = 113.57 °
C ×4 at 0.3334 0.0000 0.5001; neighbours 3 C at 1.42 Å
Volume 8.7 Å³ per formula unit, formation energy 0 kJ/mol

LiMn6O4F8
Space group P1 (No. 1), 19 atoms in the conventional cell
Cell: a = 4.983 Å, b = 5.752 Å, c = 7.756 Å, α = 91.68 °, β = 91.75 °, γ = 90.53 °
Li ×1 at 0.9499 0.3741 0.8012; neighbours 3 F at 1.86–2.04 Å, 2 O at 1.97–2.06 Å
Mn ×1 at 0.4860 0.5096 0.0013; neighbours 2 O at 1.86–1.88 Å, 4 F at 2.04–2.11 Å
Mn ×1 at 0.4047 0.2284 0.6493; neighbours 3 O at 1.83–1.94 Å, 3 F at 1.96–2.47 Å
Mn ×1 at 0.5269 0.7936 0.3347; neighbours 2 O at 1.86 Å, 4 F at 1.89–2.25 Å
Mn ×1 at 0.1484 0.7723 0.6343; neighbours 3 O at 2.00–2.17 Å, 2 F at 2.04–2.13 Å
Mn ×1 at 0.9434 0.3346 0.3289; neighbours 1 O at 2.02 Å, 4 F at 2.05–2.17 Å
Mn ×1 at 0.9898 0.9864 0.9967; neighbours 1 O at 2.02 Å, 5 F at 2.08–2.23 Å
O ×1 at 0.1602 0.0702 0.7737; neighbours 3 Mn at 1.83–2.02 Å, 1 Li at 2.06 Å
O ×1 at 0.3136 0.5061 0.7822; neighbours 3 Mn at 1.88–2.10 Å, 1 Li at 1.97 Å
O ×1 at 0.3357 0.0114 0.4626; neighbours 3 Mn at 1.86–2.17 Å
O ×1 at 0.6711 0.5414 0.2125; neighbours 3 Mn at 1.86–2.02 Å
F ×1 at 0.2564 0.5217 0.4419; neighbours 4 Mn at 2.05–2.47 Å
F ×1 at 0.1814 0.3156 0.0994; neighbours 3 Mn at 2.05–2.23 Å
F ×1 at 0.3002 0.8018 0.1166; neighbours 3 Mn at 2.01–2.11 Å
F ×1 at 0.7723 0.7595 0.5235; neighbours 2 Mn at 1.89–2.04 Å
F ×1 at 0.6800 0.2197 0.9141; neighbours 1 Li at 1.86 Å, 3 Mn at 2.04–2.44 Å
F ×1 at 0.7640 0.3126 0.5755; neighbours 2 Mn at 1.96–2.14 Å, 1 Li at 1.98 Å
F ×1 at 0.7993 0.0222 0.2302; neighbours 3 Mn at 2.05–2.08 Å
F ×1 at 0.8029 0.6793 0.8962; neighbours 1 Li at 2.04 Å, 2 Mn at 2.05–2.11 Å
Volume 222.1 Å³ per formula unit, formation energy -4632 kJ/mol

LiBa2N
Space group P4_2/nmc (No. 137), 32 atoms in the conventional cell, origin choice 2
Cell: a = 8.114 Å, c = 15.862 Å
Ba ×8 at 0.2500 0.5167 0.1655; neighbours 3 N at 2.73–2.80 Å
Ba ×8 at 0.0284 0.2500 0.3600; neighbours 2 N at 2.71 Å
Li ×8 at 0.9794 0.2500 0.9630; neighbours 1 N at 2.00 Å
N ×8 at 0.5047 0.7500 0.1627; neighbours 1 Li at 2.00 Å, 5 Ba at 2.71–2.80 Å
Volume 130.5 Å³ per formula unit, formation energy -137 kJ/mol